Crystal structures (calculated, from a machine-learned potential, ±5 kJ/mol per atom)

Ba6Co4La2O15
Space group Cc (No. 9), 108 atoms in the conventional cell
Cell: a = 11.806 Å, b = 20.250 Å, c = 6.995 Å, β = 90.39 °
Ba ×4 at 0.4997 0.4979 0.5113; neighbours 6 O at 2.57–2.73 Å
Ba ×4 at 0.4988 0.8346 0.9711; neighbours 12 O at 2.66–3.32 Å
Ba ×4 at 0.2873 0.2397 0.8211; neighbours 8 O at 2.53–2.85 Å
Ba ×4 at 0.7295 0.0856 0.1670; neighbours 10 O at 2.72–3.45 Å
Ba ×4 at 0.2633 0.0908 0.1566; neighbours 10 O at 2.71–3.40 Å
Ba ×4 at 0.5061 0.3209 0.1612; neighbours 9 O at 2.71–3.10 Å
La ×4 at 0.7147 0.2359 0.8202; neighbours 8 O at 2.43–2.67 Å
La ×4 at 0.4952 0.0231 0.8240; neighbours 8 O at 2.41–2.66 Å
Co ×4 at 0.4995 0.1656 0.0053; neighbours 6 O at 1.88–2.07 Å
Co ×4 at 0.4973 0.6756 0.1635; neighbours 4 O at 1.79–1.97 Å
Co ×4 at 0.2618 0.9094 0.1545; neighbours 4 O at 1.80–1.95 Å
Co ×4 at 0.7355 0.9152 0.1690; neighbours 4 O at 1.79–1.96 Å
O ×4 at 0.4983 0.9137 0.6574; neighbours 1 Co at 1.93 Å, 2 La at 2.51–2.66 Å, 3 Ba at 2.72–2.78 Å
O ×4 at 0.6173 0.7961 0.6502; neighbours 1 Co at 1.88 Å, 4 Ba at 2.59–2.76 Å, 1 La at 2.67 Å
O ×4 at 0.3853 0.7938 0.6634; neighbours 1 Co at 1.93 Å, 1 La at 2.58 Å, 4 Ba at 2.66–2.75 Å
O ×4 at 0.6308 0.2982 0.5401; neighbours 1 Co at 1.88 Å, 1 La at 2.53 Å, 4 Ba at 2.53–3.14 Å
O ×4 at 0.6265 0.0342 0.5295; neighbours 1 Co at 1.91 Å, 2 La at 2.41–2.60 Å, 3 Ba at 2.88–3.08 Å
O ×4 at 0.2394 0.1629 0.5024; neighbours 1 Co at 1.83 Å, 1 La at 2.43 Å, 4 Ba at 2.77–3.07 Å
O ×4 at 0.7766 0.1579 0.5442; neighbours 1 Co at 1.79 Å, 4 Ba at 2.60–3.32 Å, 1 La at 2.60 Å
O ×4 at 0.3762 0.3120 0.5058; neighbours 1 Co at 1.82 Å, 1 La at 2.50 Å, 4 Ba at 2.85–3.31 Å
O ×4 at 0.3578 0.0317 0.5235; neighbours 1 Co at 1.89 Å, 2 La at 2.42–2.65 Å, 3 Ba at 2.88–3.20 Å
O ×4 at 0.1405 0.9442 0.2715; neighbours 1 Co at 1.80 Å, 5 Ba at 2.61–3.40 Å
O ×4 at 0.8407 0.9679 0.2739; neighbours 1 Co at 1.79 Å, 4 Ba at 2.57–3.24 Å
O ×4 at 0.5131 0.5983 0.2850; neighbours 1 Co at 1.79 Å, 5 Ba at 2.58–3.45 Å
O ×4 at 0.5091 0.2472 0.8350; neighbours 2 Co at 1.97–2.04 Å, 1 La at 2.44 Å, 3 Ba at 2.62–3.04 Å
O ×4 at 0.6220 0.1233 0.8396; neighbours 2 Co at 1.96–2.05 Å, 2 La at 2.52 Å, 2 Ba at 2.72–3.07 Å
O ×4 at 0.3777 0.1209 0.8343; neighbours 2 Co at 1.95–2.07 Å, 1 La at 2.42 Å, 3 Ba at 2.63–3.06 Å
Volume 418.1 Å³ per formula unit, formation energy -6594 kJ/mol

BaCoLaSbO6
Space group I-4 (No. 82), 20 atoms in the conventional cell
Cell: a = 5.639 Å, c = 8.171 Å
Ba ×2 at 0.0000 0.5000 0.7500; neighbours 12 O at 2.71–3.05 Å
La ×2 at 0.5000 0.0000 0.7500; neighbours 12 O at 2.49–3.23 Å
Co ×2 at 0.0000 0.0000 0.5000; neighbours 6 O at 2.10 Å
Sb ×2 at 0.5000 0.5000 0.5000; neighbours 6 O at 1.98 Å
O ×8 at 0.3065 0.7913 0.5175; neighbours 1 Sb at 1.98 Å, 1 Co at 2.10 Å, 2 La at 2.49–3.23 Å, 2 Ba at 2.71–3.05 Å
O ×4 at 0.0000 0.0000 0.7579; neighbours 1 Sb at 1.98 Å, 1 Co at 2.11 Å, 2 La at 2.82 Å, 2 Ba at 2.82 Å
Volume 129.9 Å³ per formula unit, formation energy -2446 kJ/mol

BaCoLa8Si6O26
Space group P3 (No. 143), 42 atoms in the conventional cell
Cell: a = 9.622 Å, c = 7.128 Å
Ba ×1 at 0.6667 0.3333 0.5735; neighbours 9 O at 2.57–2.96 Å
La ×3 at 0.5768 0.8963 0.8144; neighbours 8 O at 2.29–3.23 Å
La ×3 at 0.0883 0.4400 0.3136; neighbours 8 O at 2.33–2.95 Å
La ×1 at 0.0000 0.0000 0.5506; neighbours 9 O at 2.54–2.67 Å
La ×1 at 0.6667 0.3333 0.0666; neighbours 9 O at 2.43–2.82 Å
Co ×1 at 0.0000 0.0000 0.0471; neighbours 6 O at 2.21 Å
Si ×3 at 0.3498 0.0623 0.8295; neighbours 4 O at 1.62–1.64 Å
Si ×3 at 0.2945 0.2614 0.2977; neighbours 4 O at 1.62–1.65 Å
O ×3 at 0.2253 0.2868 0.4984; neighbours 1 Si at 1.65 Å, 3 La at 2.54–2.75 Å
O ×3 at 0.4269 0.0125 0.0013; neighbours 1 Si at 1.62 Å, 3 La at 2.39–2.82 Å
O ×3 at 0.4415 0.2567 0.8359; neighbours 1 Si at 1.62 Å, 2 La at 2.42–2.52 Å, 1 Ba at 2.67 Å
O ×3 at 0.1943 0.0704 0.2549; neighbours 1 Si at 1.62 Å, 1 Co at 2.21 Å, 2 La at 2.67 Å
O ×3 at 0.1554 0.9764 0.8357; neighbours 1 Si at 1.62 Å, 1 Co at 2.21 Å, 2 La at 2.60–2.64 Å
O ×3 at 0.4861 0.3313 0.3061; neighbours 1 Si at 1.62 Å, 2 La at 2.43–2.76 Å, 1 Ba at 2.57 Å
O ×3 at 0.4038 0.0011 0.6422; neighbours 1 Si at 1.64 Å, 3 La at 2.46–3.23 Å, 1 Ba at 2.96 Å
O ×3 at 0.2696 0.3766 0.1505; neighbours 1 Si at 1.63 Å, 3 La at 2.42–2.95 Å
O ×1 at 0.3333 0.6667 0.8441; neighbours 3 La at 2.29 Å
O ×1 at 0.3333 0.6667 0.3836; neighbours 3 La at 2.33 Å
Volume 571.6 Å³ per formula unit, formation energy -14263 kJ/mol

BaCo4LuO7
Space group P6_3mc (No. 186), 26 atoms in the conventional cell
Cell: a = 6.292 Å, c = 10.200 Å
Ba ×2 at 0.6667 0.3333 0.5145; neighbours 12 O at 2.91–3.35 Å
Lu ×2 at 0.6667 0.3333 0.8714; neighbours 6 O at 2.18–2.25 Å
Co ×6 at 0.1703 0.3407 0.6884; neighbours 4 O at 1.92–1.98 Å
Co ×2 at 0.0000 0.0000 0.4402; neighbours 4 O at 1.86–1.89 Å
O ×6 at 0.1625 0.3251 0.4951; neighbours 2 Co at 1.86–1.97 Å, 1 Lu at 2.25 Å, 2 Ba at 3.15 Å
O ×2 at 0.0000 0.0000 0.2553; neighbours 4 Co at 1.89–1.98 Å
O ×6 at 0.5068 0.0136 0.7434; neighbours 2 Co at 1.92 Å, 1 Lu at 2.18 Å, 2 Ba at 2.91–3.35 Å
Volume 174.9 Å³ per formula unit, formation energy -2542 kJ/mol

BaMg6Co
Space group Amm2 (No. 38), 16 atoms in the conventional cell
Cell: a = 4.882 Å, b = 6.059 Å, c = 14.117 Å
Ba ×2 at 0.0000 0.5000 0.2067; neighbours 14 Mg at 3.46–4.07 Å, 2 Co at 3.46 Å, 2 Ba at 4.88 Å
Mg ×4 at 0.0000 0.2387 0.4419; neighbours 1 Co at 2.60 Å, 6 Mg at 2.89–3.17 Å, 2 Ba at 3.68–4.01 Å
Mg ×4 at 0.5000 0.7641 0.0746; neighbours 2 Co at 2.83 Å, 6 Mg at 2.86–3.37 Å, 2 Ba at 3.46 Å
Mg ×2 at 0.5000 0.0000 0.2907; neighbours 4 Mg at 3.29–3.37 Å, 4 Ba at 4.07 Å
Mg ×2 at 0.5000 0.5000 0.3817; neighbours 8 Mg at 3.03–3.29 Å, 2 Ba at 3.47 Å
Co ×2 at 0.0000 0.0000 0.0877; neighbours 6 Mg at 2.60–2.83 Å, 2 Ba at 3.46 Å
Volume 208.8 Å³ per formula unit, formation energy 142 kJ/mol

BaMg14Co
Space group Amm2 (No. 38), 32 atoms in the conventional cell
Cell: a = 10.462 Å, b = 6.198 Å, c = 11.720 Å
Ba ×2 at 0.5000 0.0000 0.6977; neighbours 2 Co at 3.17 Å, 14 Mg at 3.30–4.02 Å
Mg ×2 at 0.0000 0.5000 0.6716; neighbours 12 Mg at 3.10–3.45 Å
Mg ×2 at 0.0000 0.0000 0.6635; neighbours 12 Mg at 3.10–3.39 Å
Mg ×4 at 0.5000 0.7433 0.4486; neighbours 1 Co at 2.72 Å, 8 Mg at 3.02–3.51 Å, 2 Ba at 3.30–3.33 Å
Mg ×4 at 0.0000 0.7569 0.4193; neighbours 10 Mg at 3.01–3.39 Å
Mg ×8 at 0.2453 0.7448 0.5750; neighbours 10 Mg at 3.03–3.51 Å, 1 Co at 3.16 Å, 1 Ba at 3.42 Å
Mg ×4 at 0.2906 0.0000 0.3105; neighbours 1 Co at 2.95 Å, 9 Mg at 3.15–3.51 Å, 2 Ba at 4.02 Å
Mg ×4 at 0.2252 0.5000 0.3352; neighbours 11 Mg at 3.01–3.51 Å, 1 Ba at 3.30 Å
Co ×2 at 0.5000 0.5000 0.6414; neighbours 8 Mg at 2.72–3.16 Å, 2 Ba at 3.17 Å
Volume 380.0 Å³ per formula unit, formation energy 189 kJ/mol

Ba3MgCoNb2O9
Space group Cm (No. 8), 32 atoms in the conventional cell
Cell: a = 10.347 Å, b = 5.838 Å, c = 7.496 Å, β = 99.46 °
Ba ×2 at 0.8815 0.5000 0.2965; neighbours 11 O at 2.76–3.28 Å
Ba ×2 at 0.5140 0.5000 0.9802; neighbours 12 O at 2.77–3.03 Å
Ba ×2 at 0.6390 0.0000 0.7043; neighbours 11 O at 2.78–3.27 Å
Mg ×2 at 0.5829 0.5000 0.4329; neighbours 4 O at 1.90–2.10 Å
Nb ×2 at 0.7025 0.0000 0.1715; neighbours 6 O at 1.94–2.14 Å
Nb ×2 at 0.8276 0.5000 0.8286; neighbours 6 O at 1.92–2.15 Å
Co ×2 at 0.8711 0.0000 0.5263; neighbours 3 O at 1.86–1.94 Å
O ×2 at 0.5139 0.0000 0.0048; neighbours 2 Nb at 2.14 Å, 4 Ba at 2.76–2.92 Å
O ×4 at 0.6408 0.2431 0.3116; neighbours 1 Mg at 1.90 Å, 1 Nb at 1.94 Å, 4 Ba at 2.92–3.27 Å
O ×4 at 0.8882 0.2565 0.6922; neighbours 1 Nb at 1.92 Å, 1 Co at 1.94 Å, 4 Ba at 2.77–3.28 Å
O ×4 at 0.7605 0.2517 0.9996; neighbours 2 Nb at 2.11–2.13 Å, 4 Ba at 2.78–3.03 Å
O ×2 at 0.8918 0.0000 0.2842; neighbours 1 Co at 1.86 Å, 1 Nb at 2.00 Å, 1 Mg at 2.10 Å, 3 Ba at 2.78–2.92 Å
O ×2 at 0.6538 0.5000 0.6892; neighbours 1 Nb at 1.93 Å, 1 Mg at 1.94 Å, 3 Ba at 2.81–2.93 Å
Volume 223.3 Å³ per formula unit, formation energy -4259 kJ/mol

Ba3MgCoNb2O9
Space group P1 (No. 1), 16 atoms in the conventional cell
Cell: a = 5.812 Å, b = 6.358 Å, c = 7.266 Å, α = 81.78 °, β = 88.81 °, γ = 63.41 °
Ba ×1 at 0.3413 0.3130 0.6413; neighbours 11 O at 2.71–3.49 Å
Ba ×1 at 0.0278 0.9092 0.9391; neighbours 7 O at 2.66–2.92 Å
Ba ×1 at 0.5975 0.7986 0.3353; neighbours 10 O at 2.53–3.50 Å
Mg ×1 at 0.8447 0.3284 0.1962; neighbours 4 O at 1.91–2.03 Å
Nb ×1 at 0.6880 0.6045 0.8061; neighbours 5 O at 1.83–2.05 Å
Nb ×1 at 0.3275 0.3643 0.1708; neighbours 6 O at 1.96–2.18 Å
Co ×1 at 0.0207 0.9366 0.4772; neighbours 5 O at 2.15–2.23 Å
O ×1 at 0.9836 0.4967 0.0014; neighbours 1 Mg at 2.02 Å, 2 Nb at 2.05–2.13 Å, 3 Ba at 2.72–3.44 Å
O ×1 at 0.8135 0.8041 0.6698; neighbours 1 Nb at 1.89 Å, 1 Co at 2.15 Å, 4 Ba at 2.66–3.28 Å
O ×1 at 0.1711 0.1665 0.3308; neighbours 1 Mg at 1.91 Å, 1 Nb at 2.08 Å, 1 Co at 2.17 Å, 2 Ba at 2.53–2.91 Å
O ×1 at 0.5039 0.1226 0.0086; neighbours 1 Nb at 1.96 Å, 3 Ba at 2.76–2.80 Å
O ×1 at 0.3587 0.7538 0.6733; neighbours 1 Nb at 1.92 Å, 1 Co at 2.20 Å, 4 Ba at 2.66–3.49 Å
O ×1 at 0.1524 0.6351 0.3127; neighbours 1 Nb at 1.99 Å, 1 Co at 2.23 Å, 4 Ba at 2.79–3.21 Å
O ×1 at 0.6524 0.2008 0.3515; neighbours 1 Mg at 1.92 Å, 1 Nb at 2.08 Å, 1 Co at 2.16 Å, 2 Ba at 2.71–2.73 Å
O ×1 at 0.8301 0.3279 0.7065; neighbours 1 Nb at 1.83 Å, 4 Ba at 2.71–3.50 Å
O ×1 at 0.5200 0.5712 0.0462; neighbours 2 Nb at 2.01–2.18 Å, 1 Mg at 2.03 Å, 2 Ba at 2.74–2.86 Å
Volume 237.3 Å³ per formula unit, formation energy -4055 kJ/mol

* * *

Crystal structure (±0.7 kcal/mol per atom)

### Ba3MgCoNb2O9
Space group P1 (No. 1), 16 atoms in the conventional cell
Cell: a = 5.723 Å, b = 5.730 Å, c = 7.986 Å, α = 85.29 °, β = 85.41 °, γ = 60.86 °
Ba ×1 at 0.6832 0.6818 0.4143; neighbours 11 O at 2.71–3.54 Å
Ba ×1 at 0.9831 0.9831 0.9899; neighbours 11 O at 2.76–2.90 Å
Ba ×1 at 0.3366 0.3373 0.7195; neighbours 10 O at 2.75–2.96 Å
Mg ×1 at 0.0251 0.0262 0.6095; neighbours 4 O at 1.91–2.18 Å
Nb ×1 at 0.3164 0.3155 0.1870; neighbours 6 O at 1.90–2.24 Å
Nb ×1 at 0.6619 0.6621 0.8731; neighbours 6 O at 1.96–2.04 Å
Co ×1 at 0.0374 0.0317 0.3123; neighbours 3 O at 1.82–1.97 Å
O ×1 at 0.4814 0.4805 0.9976; neighbours 2 Nb at 1.96–2.12 Å, 3 Ba at 2.75–2.90 Å
O ×1 at 0.6592 0.1423 0.2801; neighbours 1 Nb at 1.90 Å, 1 Co at 1.97 Å, 3 Ba at 2.71–3.42 Å
O ×1 at 0.3589 0.8273 0.7170; neighbours 1 Mg at 1.91 Å, 1 Nb at 2.00 Å, 4 Ba at 2.81–2.87 Å
O ×1 at 0.4830 0.9836 0.0095; neighbours 2 Nb at 1.99–2.24 Å, 4 Ba at 2.84–3.53 Å
O ×1 at 0.1904 0.1953 0.4110; neighbours 1 Co at 1.82 Å, 1 Nb at 2.07 Å, 1 Mg at 2.18 Å, 3 Ba at 2.88–2.96 Å
O ×1 at 0.8267 0.3590 0.7171; neighbours 1 Mg at 1.92 Å, 1 Nb at 2.01 Å, 4 Ba at 2.80–2.87 Å
O ×1 at 0.8362 0.8353 0.7132; neighbours 1 Mg at 1.98 Å, 1 Nb at 2.04 Å, 4 Ba at 2.76–2.94 Å
O ×1 at 0.1459 0.6577 0.2798; neighbours 1 Nb at 1.90 Å, 1 Co at 1.95 Å, 3 Ba at 2.72–3.40 Å
O ×1 at 0.9850 0.4815 0.0100; neighbours 2 Nb at 1.99–2.23 Å, 4 Ba at 2.84–3.54 Å
Volume 227.7 Å³ per formula unit, formation energy -1005 kcal/mol